NiH20N2Se2O14 polymorphs (calculated, ±7 meV/atom)

1) P1, 440.4 Å³ per formula unit, relative energy 323 meV/atom; a = 8.545 Å, b = 9.132 Å, c = 11.743 Å, α = 90.0 °, β = 90.0 °, γ = 106.0 °
   Ni: 4 O at 1.83–2.12 Å
   H: 0 to 1 N at 1.01 Å, 0 to 1 O at 0.96–1.01 Å
   Se: 3 O at 1.61–1.78 Å
   N: 3 H at 1.01 Å
   O: 0 to 1 Se at 1.61–1.78 Å, 0 to 2 H at 0.96–1.01 Å, 0 to 1 Ni at 1.83–2.12 Å, 0 to 1 O at 1.21 Å
2) P-1, 414.3 Å³ per formula unit, relative energy 328 meV/atom; a = 7.180 Å, b = 8.675 Å, c = 14.228 Å, α = 89.8 °, β = 89.9 °, γ = 69.2 °
   Ni: 4 O at 1.85–2.12 Å
   H: 0 to 1 N at 1.01 Å, 0 to 1 O at 0.97–1.02 Å, 0 to 1 H at 0.74 Å
   Se: 3 O at 1.62–1.80 Å
   N: 3 H at 1.01 Å
   O: 0 to 1 Se at 1.62–1.80 Å, 0 to 2 H at 0.97–1.02 Å, 0 to 1 Ni at 1.85–2.12 Å, 0 to 1 O at 1.21 Å
3) P2_1/c, 349.4 Å³ per formula unit, relative energy 0 meV/atom; a = 6.370 Å, b = 12.435 Å, c = 9.195 Å, β = 106.4 °
   Ni: 6 O at 2.03–2.07 Å
   H: 0 to 1 N at 1.02 Å, 0 to 1 O at 0.97 Å
   Se: 4 O at 1.62–1.65 Å
   N: 4 H at 1.02 Å
   O: 0 to 1 Se at 1.62–1.65 Å, 0 to 2 H at 0.97 Å, 0 to 1 Ni at 2.03–2.07 Å

---

NiH2O2 polymorphs

1) R-3m, 39.4 Å³ per formula unit, energy above the lowest 10 meV/atom
   Ni: 6 O at 2.06 Å
   H: 1 O at 0.96 Å
   O: 1 H at 0.96 Å, 3 Ni at 2.06 Å
2) P3m1, 40.7 Å³ per formula unit, energy above the lowest 267 meV/atom
   Ni: 6 O at 2.09–2.14 Å
   H: 1 O at 0.97 Å
   H: 1 O at 0.97 Å
   O: 1 H at 0.97 Å, 3 Ni at 2.09 Å
   O: 1 H at 0.97 Å, 3 Ni at 2.14 Å
3) P-3m1, 38.1 Å³ per formula unit, energy above the lowest 0 meV/atom
   Ni: 6 O at 2.06 Å
   H: 1 O at 0.96 Å
   O: 1 H at 0.96 Å, 3 Ni at 2.06 Å

---

NiH2SeO5 polymorphs

1) C2/c, 90.8 Å³ per formula unit, relative energy 146 meV/atom
   Ni: 6 O at 2.03–2.06 Å
   H: 1 O at 0.98 Å
   Se: 5 O at 1.64–1.84 Å
   O: 1 Se at 1.70 Å, 2 Ni at 2.03 Å
   O: 1 H at 0.98 Å, 1 Se at 1.84 Å, 1 Ni at 2.03 Å
   O: 1 Se at 1.64 Å, 1 Ni at 2.06 Å

2) C2/c, 91.5 Å³ per formula unit, relative energy 0 meV/atom
   Ni: 6 O at 2.02–2.12 Å
   H: 1 O at 0.99 Å
   Se: 4 O at 1.63–1.64 Å
   O: 2 H at 0.99 Å, 2 Ni at 2.12 Å
   O: 1 Se at 1.63 Å, 1 Ni at 2.02 Å
   O: 1 Se at 1.64 Å, 1 Ni at 2.03 Å